# Crystal structures (computed, ±5 kJ/mol per atom)

### Li2Cu3P4O14
Space group P2_1/c (No. 14), 46 atoms in the conventional cell
Cell: a = 7.135 Å, b = 7.996 Å, c = 9.075 Å, β = 106.70 °
Li ×4 at 0.1949 0.5848 0.1189; neighbours 5 O at 1.99–2.27 Å
Cu ×4 at 0.3108 0.6211 0.4851; neighbours 5 O at 1.94–2.22 Å
Cu ×2 at 0.5000 0.0000 0.5000; neighbours 6 O at 1.94–2.29 Å
P ×4 at 0.0907 0.5256 0.7231; neighbours 4 O at 1.51–1.62 Å
P ×4 at 0.3975 0.2143 0.2033; neighbours 4 O at 1.50–1.58 Å
O ×4 at 0.8146 0.6516 0.3046; neighbours 2 P at 1.58–1.62 Å
O ×4 at 0.1823 0.5774 0.8880; neighbours 1 P at 1.51 Å, 1 Li at 2.07 Å, 1 Cu at 2.29 Å
O ×4 at 0.4822 0.0927 0.1122; neighbours 1 P at 1.51 Å, 2 Cu at 1.94–2.22 Å
O ×4 at 0.5155 0.2920 0.8745; neighbours 1 P at 1.54 Å, 2 Cu at 2.03 Å, 1 Li at 2.27 Å
O ×4 at 0.8764 0.0186 0.1934; neighbours 1 P at 1.52 Å, 1 Cu at 1.96 Å, 1 Li at 1.99 Å
O ×4 at 0.6237 0.8872 0.3638; neighbours 1 P at 1.50 Å, 1 Cu at 1.94 Å, 1 Li at 2.02 Å
O ×4 at 0.1320 0.6488 0.6086; neighbours 1 P at 1.52 Å, 1 Cu at 1.94 Å, 1 Li at 2.17 Å
Volume 248.0 Å³ per formula unit, formation energy -4766 kJ/mol

### CsVS2O8
Space group P-3 (No. 147), 12 atoms in the conventional cell
Cell: a = 4.852 Å, c = 8.705 Å
Cs ×1 at 0.0000 0.0000 0.0000; neighbours 12 O at 3.06–3.56 Å
V ×1 at 0.0000 0.0000 0.5000; neighbours 6 O at 1.99 Å
S ×2 at 0.3333 0.6667 0.6925; neighbours 4 O at 1.44–1.48 Å
O ×2 at 0.3333 0.6667 0.8584; neighbours 1 S at 1.44 Å, 3 Cs at 3.06 Å
O ×6 at 0.3609 0.0693 0.3649; neighbours 1 S at 1.48 Å, 1 V at 1.99 Å, 1 Cs at 3.56 Å
Volume 177.5 Å³ per formula unit, formation energy -2317 kJ/mol

### CaH2O2
Space group P-3m1 (No. 164), 5 atoms in the conventional cell
Cell: a = 3.581 Å, c = 4.840 Å
Ca ×1 at 0.0000 0.0000 0.0000; neighbours 6 O at 2.36 Å
H ×2 at 0.3333 0.6667 0.5666; neighbours 1 O at 0.96 Å
O ×2 at 0.3333 0.6667 0.7650; neighbours 1 H at 0.96 Å, 3 Ca at 2.36 Å
Volume 53.8 Å³ per formula unit, formation energy -1013 kJ/mol